# Crystal structures (computed, from a machine-learned potential, ±0.05 eV/atom)

### SrCa4Al10Si10O50
Space group P1 (No. 1), 150 atoms in the conventional cell
Cell: a = 8.822 Å, b = 13.918 Å, c = 15.198 Å, α = 73.09 °, β = 73.41 °, γ = 71.59 °
Sr: neighbours 9 to 10 O at 2.44–3.36 Å
Ca: neighbours 8 to 9 O at 2.36–2.99 Å
Al: neighbours 6 O at 1.82–2.00 Å
Si: neighbours 4 O at 1.60–1.66 Å
O: neighbours 0 to 2 Si at 1.60–1.66 Å, 0 to 2 Al at 1.82–2.00 Å, 0 to 2 Sr at 2.44–3.36 Å, 0 to 1 Ca at 2.36–2.99 Å
Volume 827.6 Å³ per formula unit, formation energy -2.603 eV/atom

### TaCoP
Space group Pnma (No. 62), 12 atoms in the conventional cell
Cell: a = 6.069 Å, b = 3.569 Å, c = 6.959 Å
Ta ×4 at 0.5264 0.2500 0.6709; neighbours 5 P at 2.55–2.58 Å, 6 Co at 2.77–2.83 Å, 6 Ta at 2.99–3.57 Å
Co ×4 at 0.6465 0.2500 0.0637; neighbours 4 P at 2.26–2.32 Å, 2 Co at 2.67 Å, 6 Ta at 2.77–2.83 Å
P ×4 at 0.7768 0.2500 0.3772; neighbours 4 Co at 2.26–2.32 Å, 5 Ta at 2.55–2.58 Å
Volume 37.7 Å³ per formula unit, formation energy -0.880 eV/atom

### Gd2Fe17
Space group R-3m (No. 166), 57 atoms in the conventional cell
Cell: a = 8.508 Å, c = 12.427 Å
Gd ×6 at 0.3333 0.6667 0.0070; neighbours 19 Fe at 3.02–3.27 Å, 1 Gd at 3.97 Å
Fe ×18 at 0.5003 0.0007 0.1558; neighbours 9 Fe at 2.46–2.65 Å, 3 Gd at 3.08–3.25 Å
Fe ×18 at 0.3739 0.3333 0.3333; neighbours 11 Fe at 2.44–3.53 Å, 2 Gd at 3.02 Å
Fe ×6 at 0.3333 0.6667 0.7630; neighbours 13 Fe at 2.39–2.76 Å, 1 Gd at 3.03 Å
Fe ×9 at 0.5000 0.0000 0.5000; neighbours 10 Fe at 2.44–2.61 Å, 2 Gd at 3.27 Å
Volume 259.7 Å³ per formula unit, formation energy 0.017 eV/atom

### Hf3Cu4Ge2
Space group P-62m (No. 189), 9 atoms in the conventional cell
Cell: a = 6.344 Å, c = 3.969 Å
Hf ×3 at 0.0000 0.5881 0.0000; neighbours 8 Cu at 2.61–3.73 Å, 4 Ge at 2.76 Å, 6 Hf at 3.32–3.97 Å
Cu ×1 at 0.0000 0.0000 0.0000; neighbours 6 Cu at 2.50 Å, 6 Hf at 2.61–3.73 Å
Cu ×3 at 0.2408 0.0000 0.5000; neighbours 2 Ge at 2.46 Å, 4 Cu at 2.50–2.65 Å, 6 Hf at 2.97–3.02 Å
Ge ×2 at 0.6667 0.3333 0.5000; neighbours 3 Cu at 2.46 Å, 6 Hf at 2.76 Å
Volume 138.3 Å³ per formula unit, formation energy -0.495 eV/atom